Mixtures of solids and their lowest-energy products at 0 K (computed, from a machine-learned potential)

IrO2 + UO3: no products of lower energy found
KI + BiI3: no products of lower energy found
Cs2S + Pu → 2 Cs + PuS   -13 ± 8 kcal/mol
In2O3 + Dy2O3 → 2 DyInO3   -3 ± 4 kcal/mol

---

IrO2 + 2 WO2 = Ir + 2 WO3   -2.75 ± 0.18 eV
Hg2Br2 + NdBr3: no products of lower energy found
EuF3 + Tl: no products of lower energy found
CrN + PmN: no products of lower energy found
NiO + Np2O5: no products of lower energy found
HgCl2 + Co = Hg + CoCl2   -0.87 ± 0.08 eV

---

Crystal structures of IrO3 (±7 meV/atom)

a) P4/mbm, 48.6 Å³ per formula unit, relative energy 136 meV/atom; a = 5.116 Å, c = 3.711 Å
   Ir (0.500, 0.500, 0.500): 6 O at 1.86–1.91 Å
   O (0.166, 0.334, 0.500): 2 Ir at 1.91 Å
   O (0.500, 0.500, 0.000): 2 Ir at 1.86 Å

b) Pm-3m, 52.4 Å³ per formula unit, relative energy 219 meV/atom; a = 3.741 Å
   Ir (0.500, 0.500, 0.500): 6 O at 1.87 Å
   O (0.500, 0.500, 0.000): 2 Ir at 1.87 Å

c) Pnma, 42.6 Å³ per formula unit, relative energy 0 meV/atom; a = 5.008 Å, b = 7.053 Å, c = 4.829 Å
   Ir (0.000, 0.000, 0.500): 6 O at 1.90 Å
   O (0.832, 0.072, 0.161): 2 Ir at 1.90 Å
   O (0.034, 0.750, 0.350): 2 Ir at 1.91 Å

---

Median bond lengths in relaxed crystals

| bond | neighbours | average length, median (Å) | average length, middle 80% (Å) | crystals | example |
| --- | --- | --- | --- | --- | --- |
| Ir(III)–O | 6 | 2.05 | 2.02–2.08 | 5 | ZnIr2O4 |

---

Mixtures of solids and their lowest-energy products at 0 K

3 IrO2 + 2 W → 3 Ir + 2 WO3   -953 ± 20 kJ/mol
3 Tc2O7 + 14 In → 6 Tc + 7 In2O3   -3323 ± 80 kJ/mol
NH3 + BN: no products of lower energy found
InI3 + Ni: no products of lower energy found
Sm2O3 + Ce2O3: no products of lower energy found
3 FeBr2 + 2 Pm → 3 Fe + 2 PmBr3   -890 ± 20 kJ/mol
SiSe2 + Er2Se3: no products of lower energy found
Lu2Se3 + WSe2: no products of lower energy found
HoCl3 + 3 Cs → Ho + 3 CsCl   -364 ± 13 kJ/mol
Ho2S3 + MnS: no products of lower energy found

---

IrO2 + 2 Ce2O3 -> Ir + 4 CeO2   -5.64 ± 0.3 eV
SnBr2 + MnBr2: no products of lower energy found
SrCl2 + Pb: no products of lower energy found
SrI2 + Hf: no products of lower energy found
2 US3 + Ru -> RuS2 + 2 US2   -1.70 ± 0.8 eV
3 RuSe2 + 4 Ce -> 3 Ru + 2 Ce2Se3   -17.44 ± 0.5 eV
CeBr3 + CuBr2: no products of lower energy found
Ho2Te3 + PtTe2: no products of lower energy found
8 Sb2O3 + 16 Ce -> 13 Sb + 2 Ce5O9 + 3 Ce2SbO2   -91.50 ± 0.8 eV
GeBr4 + KBr: no products of lower energy found

---

IrO2 + Ce ⟶ Ir + CeO2   -854 ± 8 kJ/mol
Sm2O3 + 3 Ca ⟶ 2 Sm + 3 CaO   -88 ± 15 kJ/mol
2 SnS2 + 2 Pu ⟶ Sn + Pu2S3 + SnS   -853 ± 70 kJ/mol
3 CdBr2 + 2 Sc ⟶ 3 Cd + 2 ScBr3   -506 ± 20 kJ/mol
P2Se5 + GeSe ⟶ 2 Se + GeSe2 + 2 PSe   -55 ± 30 kJ/mol
NaCl + CaCl2: no products of lower energy found
BeSe + CaSe: no products of lower energy found
Ce2Te3 + 2 La ⟶ Ce + CeTe + 2 LaTe   -165 ± 30 kJ/mol
3 TcI4 + 4 Dy ⟶ 3 Tc + 4 DyI3   -2160 ± 40 kJ/mol
Np2O5 + Tc2O7: no products of lower energy found

---

Crystal structures of IrP3O9 (±8 kJ/mol)

1) P-1, 177.1 Å³ per formula unit, relative energy 0.1 kJ/mol; a = 5.002 Å, b = 6.961 Å, c = 10.305 Å, α = 98.4 °, β = 92.4 °, γ = 92.5 °
   P: 4 O at 1.49–1.59 Å
   Ir: 6 O at 2.03 Å
   O: 1 to 2 P at 1.49–1.59 Å, 0 to 1 Ir at 2.03 Å
2) Cc, 154.7 Å³ per formula unit, relative energy 0.0 kJ/mol; a = 13.053 Å, b = 19.162 Å, c = 9.319 Å, β = 127.2 °
   P: 4 O at 1.48–1.60 Å
   Ir: 6 O at 2.00–2.05 Å
   O: 1 to 2 P at 1.48–1.60 Å, 0 to 1 Ir at 2.00–2.05 Å